Crystal structure (calculated, machine-learned potential, ±0.05 eV per atom)

Mn3Os
Space group P6_3/mmc (No. 194), 8 atoms in the conventional cell
Cell: a = 5.193 Å, c = 4.174 Å
Mn ×6 at 0.1658 0.3315 0.2500; neighbours 14 Mn at 2.56–3.66 Å, 4 Os at 2.57–2.60 Å
Os ×2 at 0.3333 0.6667 0.7500; neighbours 12 Mn at 2.57–2.60 Å
Volume 48.7 Å³ per formula unit, formation energy 0.12 eV per formula unit
Same arrangement of atoms: Tm3Si